## Crystal structures (computed, ±0.7 kcal/mol per atom)

Sm27Y5O48
Space group P-1 (No. 2), 80 atoms in the conventional cell
Cell: a = 9.361 Å, b = 9.377 Å, c = 15.308 Å, α = 90.03 °, β = 90.03 °, γ = 109.46 °
Sm ×2 at 0.1086 0.3905 0.6409; neighbours 6 O at 2.30–2.38 Å
Sm ×2 at 0.9073 0.6569 0.6250; neighbours 6 O at 2.30–2.38 Å
Sm ×2 at 0.4840 0.5154 0.7347; neighbours 6 O at 2.29–2.39 Å
Sm ×2 at 0.2339 0.7663 0.4843; neighbours 6 O at 2.30–2.38 Å
Sm ×2 at 0.1393 0.3602 0.1107; neighbours 6 O at 2.29–2.39 Å
Sm ×1 at 0.5000 0.5000 0.5000; neighbours 6 O at 2.34 Å
Sm ×2 at 0.6418 0.8608 0.6100; neighbours 6 O at 2.30–2.38 Å
Sm ×2 at 0.4062 0.1546 0.6251; neighbours 6 O at 2.29–2.39 Å
Sm ×2 at 0.9068 0.6546 0.1254; neighbours 6 O at 2.30–2.38 Å
Sm ×2 at 0.9832 0.0146 0.2355; neighbours 6 O at 2.29–2.39 Å
Sm ×2 at 0.7341 0.2644 0.9842; neighbours 6 O at 2.29–2.39 Å
Sm ×1 at 0.5000 0.5000 0.0000; neighbours 6 O at 2.33 Å
Sm ×1 at 0.0000 0.0000 0.0000; neighbours 6 O at 2.33 Å
Sm ×2 at 0.6088 0.8913 0.1413; neighbours 6 O at 2.30–2.38 Å
Sm ×2 at 0.4060 0.1553 0.1263; neighbours 6 O at 2.29–2.38 Å
Y ×2 at 0.2503 0.7500 0.7497; neighbours 6 O at 2.28 Å
Y ×2 at 0.7500 0.2505 0.7497; neighbours 6 O at 2.28–2.30 Å
Y ×1 at 0.0000 0.0000 0.5000; neighbours 6 O at 2.29 Å
O ×2 at 0.8582 0.3995 0.6320; neighbours 1 Y at 2.30 Å, 3 Sm at 2.30–2.38 Å
O ×2 at 0.5194 0.2857 0.7547; neighbours 1 Y at 2.29 Å, 3 Sm at 2.31–2.39 Å
O ×2 at 0.1575 0.6476 0.6163; neighbours 1 Y at 2.30 Å, 3 Sm at 2.30–2.38 Å
O ×2 at 0.8993 0.9076 0.6329; neighbours 1 Y at 2.29 Å, 3 Sm at 2.29–2.38 Å
O ×2 at 0.5343 0.2640 0.4950; neighbours 4 Sm at 2.30–2.37 Å
O ×2 at 0.6501 0.6107 0.6202; neighbours 4 Sm at 2.30–2.38 Å
O ×2 at 0.9748 0.7489 0.4842; neighbours 1 Y at 2.30 Å, 3 Sm at 2.30–2.38 Å
O ×2 at 0.5002 0.7748 0.7340; neighbours 1 Y at 2.28 Å, 3 Sm at 2.30–2.39 Å
O ×2 at 0.3452 0.3746 0.6153; neighbours 4 Sm at 2.30–2.37 Å
O ×2 at 0.9997 0.2744 0.2350; neighbours 1 Y at 2.29 Å, 3 Sm at 2.30–2.39 Å
O ×2 at 0.1288 0.5972 0.1377; neighbours 1 Y at 2.28 Å, 3 Sm at 2.29–2.39 Å
O ×2 at 0.6288 0.0969 0.6371; neighbours 1 Y at 2.29 Å, 3 Sm at 2.30–2.38 Å
O ×2 at 0.7543 0.9893 0.4799; neighbours 1 Y at 2.29 Å, 3 Sm at 2.30–2.38 Å
O ×2 at 0.7614 0.4957 0.2296; neighbours 1 Y at 2.29 Å, 3 Sm at 2.30–2.38 Å
O ×2 at 0.2620 0.9956 0.7294; neighbours 1 Y at 2.29 Å, 3 Sm at 2.29–2.38 Å
O ×2 at 0.2499 0.4909 0.9806; neighbours 4 Sm at 2.30–2.39 Å
O ×2 at 0.0197 0.7854 0.2549; neighbours 1 Y at 2.29 Å, 3 Sm at 2.31–2.38 Å
O ×2 at 0.3950 0.4047 0.1349; neighbours 4 Sm at 2.29–2.38 Å
O ×2 at 0.0348 0.7651 0.9952; neighbours 4 Sm at 2.29–2.38 Å
O ×2 at 0.1487 0.1099 0.1208; neighbours 4 Sm at 2.30–2.38 Å
O ×2 at 0.4744 0.2436 0.9854; neighbours 4 Sm at 2.30–2.37 Å
O ×2 at 0.8446 0.8738 0.1156; neighbours 4 Sm at 2.30–2.38 Å
O ×2 at 0.3579 0.8991 0.1332; neighbours 1 Y at 2.29 Å, 3 Sm at 2.29–2.38 Å
O ×2 at 0.6578 0.1481 0.1171; neighbours 1 Y at 2.29 Å, 3 Sm at 2.31–2.38 Å
Volume 1266.9 Å³ per formula unit, formation energy -7009 kcal/mol

---

Cr2FeNO8
Space group P2_1/c (No. 14), 48 atoms in the conventional cell
Cell: a = 5.479 Å, b = 14.954 Å, c = 9.683 Å, β = 123.23 °
Cr ×4 at 0.7301 0.8848 0.4616; neighbours 4 O at 1.57–1.74 Å
Cr ×4 at 0.6564 0.9179 0.8678; neighbours 4 O at 1.58–1.72 Å
Fe ×4 at 0.9943 0.0534 0.7412; neighbours 6 O at 1.81–2.14 Å
N ×4 at 0.2626 0.7051 0.4906
O ×4 at 0.5142 0.8331 0.7544; neighbours 1 Cr at 1.58 Å
O ×4 at 0.1553 0.1882 0.3991; neighbours 1 Cr at 1.57 Å
O ×4 at 0.1971 0.0116 0.4567; neighbours 1 Cr at 1.68 Å, 1 Fe at 1.87 Å
O ×4 at 0.8209 0.8814 0.0680; neighbours 1 Cr at 1.72 Å, 1 Fe at 1.83 Å
O ×4 at 0.3754 0.8767 0.3340; neighbours 1 Cr at 1.64 Å, 1 Fe at 2.03 Å
O ×4 at 0.9034 0.8662 0.3582; neighbours 1 Cr at 1.74 Å, 1 Fe at 1.81 Å
O ×4 at 0.4031 0.9903 0.8248; neighbours 1 Cr at 1.62 Å, 1 Fe at 2.14 Å
O ×4 at 0.9100 0.9636 0.8364; neighbours 1 Cr at 1.72 Å, 1 Fe at 1.83 Å
Volume 165.9 Å³ per formula unit, formation energy -242 kcal/mol

---

Ag2Cr3NbS8
Space group P2_1 (No. 4), 28 atoms in the conventional cell
Cell: a = 3.481 Å, b = 12.759 Å, c = 11.155 Å, β = 92.40 °
Nb ×2 at 0.8344 0.1188 0.7122; neighbours 6 S at 2.36–2.59 Å
Cr ×2 at 0.2450 0.8843 0.8093; neighbours 6 S at 2.38–2.47 Å
Cr ×2 at 0.7306 0.5923 0.6647; neighbours 6 S at 2.35–2.53 Å
Cr ×2 at 0.2473 0.4105 0.8398; neighbours 6 S at 2.37–2.46 Å
Ag ×2 at 0.9702 0.3210 0.5004; neighbours 4 S at 2.53–2.66 Å
Ag ×2 at 0.2561 0.6826 0.9627; neighbours 8 S at 2.70–3.21 Å
S ×2 at 0.2331 0.7177 0.6970; neighbours 3 Cr at 2.39–2.47 Å, 2 Ag at 2.64–2.99 Å
S ×2 at 0.7382 0.2882 0.7897; neighbours 1 Nb at 2.36 Å, 2 Cr at 2.40 Å, 1 Ag at 3.07 Å
S ×2 at 0.7244 0.9324 0.6730; neighbours 2 Cr at 2.38 Å, 1 Nb at 2.45 Å, 1 Ag at 2.66 Å
S ×2 at 0.3078 0.0672 0.8589; neighbours 2 Nb at 2.37–2.59 Å, 1 Cr at 2.41 Å, 2 Ag at 2.86–3.21 Å
S ×2 at 0.2205 0.4663 0.6365; neighbours 3 Cr at 2.37–2.41 Å, 1 Ag at 2.53 Å
S ×2 at 0.7545 0.5352 0.8656; neighbours 3 Cr at 2.35–2.39 Å, 2 Ag at 2.76–2.81 Å
S ×2 at 0.2681 0.1387 0.5558; neighbours 2 Nb at 2.37–2.59 Å, 1 Cr at 2.53 Å, 1 Ag at 2.61 Å
S ×2 at 0.7585 0.8449 0.9526; neighbours 3 Cr at 2.40–2.46 Å, 2 Ag at 2.70–2.72 Å
Volume 247.5 Å³ per formula unit, formation energy -229 kcal/mol

---

FeTiO4
Space group I-4m2 (No. 119), 12 atoms in the conventional cell
Cell: a = 3.781 Å, c = 9.173 Å
Ti ×2 at 0.5000 0.5000 0.5000; neighbours 6 O at 1.93–1.96 Å
Fe ×2 at 0.5000 0.0000 0.2500; neighbours 6 O at 1.89–1.92 Å
O ×4 at 0.5000 0.5000 0.7136; neighbours 2 Fe at 1.92 Å, 1 Ti at 1.96 Å
O ×4 at 0.0000 0.5000 0.5441; neighbours 1 Fe at 1.89 Å, 2 Ti at 1.93 Å
Volume 65.6 Å³ per formula unit, formation energy -304 kcal/mol
Same arrangement of atoms: CoSbO4, TiNbO4

---

YNb3Si3S3O24
Space group P1 (No. 1), 102 atoms in the conventional cell
Cell: a = 8.816 Å, b = 8.845 Å, c = 22.001 Å, α = 88.80 °, β = 88.92 °, γ = 60.55 °
Y: neighbours 6 O at 2.08–2.43 Å
Nb: neighbours 6 O at 1.80–2.26 Å
Si: neighbours 4 O at 1.55–1.70 Å
S: neighbours 4 O at 1.43–1.53 Å
O: neighbours 0 to 1 S at 1.43–1.53 Å, 0 to 1 Y at 2.08–2.43 Å, 0 to 1 Si at 1.55–1.70 Å, 0 to 1 Nb at 1.80–2.26 Å
Volume 497.9 Å³ per formula unit, formation energy -1959 kcal/mol

---

Re3Te7Br7
Space group R-3 (No. 148), 102 atoms in the conventional cell
Cell: a = 10.194 Å, c = 34.597 Å
Re ×18 at 0.8052 0.4962 0.3654; neighbours 5 Te at 2.66–2.69 Å, 4 Re at 2.69–2.71 Å
Te ×18 at 0.3890 0.0076 0.3645; neighbours 3 Re at 2.68 Å
Te ×18 at 0.0033 0.7276 0.4084; neighbours 2 Br at 2.51–2.54 Å, 1 Re at 2.66 Å
Te ×6 at 0.3333 0.6667 0.5715; neighbours 3 Re at 2.68 Å
Br ×18 at 0.7528 0.9107 0.5405; neighbours 1 Te at 2.51 Å
Br ×18 at 0.5050 0.9035 0.4557; neighbours 1 Te at 2.54 Å
Br ×6 at 0.0000 0.0000 0.6380
Volume 518.9 Å³ per formula unit, formation energy -115 kcal/mol